## Relaxed crystal structures (calculated, ±0.05 eV/atom)

GdBi2TiNbO9
Space group P2_1 (No. 4), 28 atoms in the conventional cell
Cell: a = 5.342 Å, b = 5.387 Å, c = 12.685 Å, β = 101.76 °
Gd ×2 at 0.7572 0.4946 0.5002; neighbours 10 O at 2.29–3.14 Å
Ti ×2 at 0.3341 0.5308 0.6703; neighbours 6 O at 1.78–2.18 Å
Nb ×2 at 0.1763 0.5346 0.3292; neighbours 6 O at 1.85–2.16 Å
Bi ×2 at 0.9771 0.4895 0.8960; neighbours 6 O at 2.18–2.66 Å
Bi ×2 at 0.5697 0.4847 0.1022; neighbours 6 O at 2.18–2.67 Å
O ×2 at 0.7418 0.7533 0.0016; neighbours 4 Bi at 2.18–2.47 Å
O ×2 at 0.2425 0.7513 0.9988; neighbours 4 Bi at 2.18–2.43 Å
O ×2 at 0.3356 0.5695 0.4996; neighbours 1 Nb at 2.16 Å, 1 Ti at 2.18 Å, 4 Gd at 2.29–3.14 Å
O ×2 at 0.5212 0.8550 0.6718; neighbours 1 Nb at 1.89 Å, 1 Ti at 2.01 Å, 1 Gd at 2.49 Å
O ×2 at 0.3551 0.8588 0.3281; neighbours 1 Ti at 1.90 Å, 1 Nb at 1.99 Å, 1 Gd at 2.48 Å
O ×2 at 0.3310 0.5361 0.8102; neighbours 1 Ti at 1.78 Å, 2 Bi at 2.38–2.67 Å
O ×2 at 0.0266 0.5326 0.1846; neighbours 1 Nb at 1.85 Å, 2 Bi at 2.47–2.66 Å
O ×2 at 0.0214 0.7644 0.6212; neighbours 1 Nb at 1.97 Å, 1 Ti at 2.08 Å, 2 Gd at 2.36–2.46 Å
O ×2 at 0.9023 0.7646 0.3791; neighbours 1 Ti at 1.93 Å, 1 Nb at 2.11 Å, 2 Gd at 2.36–2.46 Å
Volume 178.7 Å³ per formula unit, formation energy -2.621 eV/atom

Gd4Ni2Si2Bi
Space group Pnma (No. 62), 36 atoms in the conventional cell
Cell: a = 11.222 Å, b = 4.202 Å, c = 16.635 Å
Gd ×4 at 0.6950 0.7500 0.8106; neighbours 3 Ni at 2.82–3.24 Å, 3 Si at 2.94–2.99 Å, 2 Bi at 3.20 Å, 9 Gd at 3.60–4.20 Å
Gd ×4 at 0.5441 0.7500 0.6006; neighbours 1 Ni at 2.89 Å, 2 Si at 2.93 Å, 3 Bi at 3.19–3.28 Å, 11 Gd at 3.79–4.59 Å
Gd ×4 at 0.5605 0.7500 0.2232; neighbours 3 Ni at 2.93–2.98 Å, 4 Si at 2.99–3.11 Å, 9 Gd at 3.50–4.20 Å, 1 Bi at 3.51 Å
Gd ×4 at 0.6838 0.7500 0.0298; neighbours 5 Ni at 2.92–2.96 Å, 4 Si at 2.96–3.05 Å, 2 Bi at 3.24 Å, 9 Gd at 3.50–4.73 Å
Si ×4 at 0.8207 0.7500 0.1831; neighbours 2 Ni at 2.48 Å, 7 Gd at 2.93–3.11 Å
Si ×4 at 0.9783 0.7500 0.5905; neighbours 4 Ni at 2.37–2.68 Å, 6 Gd at 2.94–3.08 Å
Ni ×4 at 0.9298 0.7500 0.4329; neighbours 3 Si at 2.37–2.68 Å, 6 Gd at 2.92–3.24 Å, 1 Bi at 2.96 Å
Ni ×4 at 0.7889 0.7500 0.6537; neighbours 3 Si at 2.37–2.48 Å, 6 Gd at 2.82–2.96 Å
Bi ×4 at 0.6668 0.7500 0.4213; neighbours 1 Ni at 2.96 Å, 8 Gd at 3.19–3.51 Å
Volume 196.1 Å³ per formula unit, formation energy -0.858 eV/atom

Gd2BiO2
Space group I4/mmm (No. 139), 10 atoms in the conventional cell
Cell: a = 3.893 Å, c = 13.287 Å
Gd ×4 at 0.0000 0.0000 0.6643; neighbours 4 O at 2.26 Å
Bi ×2 at 0.5000 0.5000 0.5000
O ×4 at 0.5000 0.0000 0.7500; neighbours 4 Gd at 2.26 Å
Volume 100.7 Å³ per formula unit, formation energy -2.923 eV/atom